## Crystal structures (calculated, machine-learned potential, ±0.03 eV/atom)

### FeSi2C4Cl6O4
Space group P2_1/c (No. 14), 34 atoms in the conventional cell
Cell: a = 8.061 Å, b = 9.762 Å, c = 11.217 Å, β = 129.35 °
Fe ×2 at 0.0000 0.0000 0.5000; neighbours 4 C at 1.82 Å, 2 Si at 2.32 Å
Si ×4 at 0.2201 0.8385 0.5111; neighbours 3 Cl at 2.06 Å, 1 Fe at 2.32 Å
C ×4 at 0.8044 0.5286 0.7925; neighbours 1 O at 1.13 Å, 1 Fe at 1.82 Å
C ×4 at 0.8735 0.8702 0.5356; neighbours 1 O at 1.13 Å, 1 Fe at 1.82 Å
Cl ×4 at 0.2563 0.6306 0.8470; neighbours 1 Si at 2.06 Å
Cl ×4 at 0.5278 0.8382 0.7174; neighbours 1 Si at 2.06 Å
Cl ×4 at 0.8855 0.3606 0.5243; neighbours 1 Si at 2.06 Å
O ×4 at 0.7965 0.7909 0.5604; neighbours 1 C at 1.13 Å
O ×4 at 0.6848 0.5447 0.6634; neighbours 1 C at 1.13 Å
Volume 341.3 Å³ per formula unit, formation energy −1.070 eV/atom

### BaAl2Si3O14
Space group P2_12_12 (No. 18), 40 atoms in the conventional cell
Cell: a = 9.500 Å, b = 9.593 Å, c = 6.622 Å
Ba ×2 at 0.5000 0.0000 0.5609; neighbours 10 O at 2.65–3.31 Å
Al ×4 at 0.4056 0.3333 0.3632; neighbours 4 O at 1.71–1.77 Å
Si ×2 at 0.5000 0.5000 0.9829; neighbours 4 O at 1.60–1.63 Å
Si ×4 at 0.6710 0.4010 0.6120; neighbours 4 O at 1.61 Å
O ×4 at 0.6244 0.1234 0.1291; neighbours 1 O at 1.20 Å, 1 Ba at 3.31 Å
O ×4 at 0.3237 0.1718 0.3764; neighbours 1 Si at 1.61 Å, 1 Al at 1.74 Å, 1 Ba at 2.65 Å
O ×4 at 0.4465 0.3725 0.1179; neighbours 1 Si at 1.60 Å, 1 Al at 1.71 Å
O ×4 at 0.6274 0.4475 0.8374; neighbours 2 Si at 1.61 Å
O ×4 at 0.6173 0.1139 0.9487; neighbours 1 O at 1.20 Å, 1 Ba at 3.01 Å
O ×4 at 0.3005 0.4642 0.4691; neighbours 1 Si at 1.63 Å, 1 Al at 1.75 Å, 1 Ba at 2.88 Å
O ×4 at 0.5528 0.2982 0.5180; neighbours 1 Si at 1.62 Å, 1 Al at 1.77 Å, 1 Ba at 2.92 Å
Volume 301.7 Å³ per formula unit, formation energy −2.666 eV/atom